Solid-state reactions, energies at 0 K (computed)

3 SrSe + 2 NdN -> Sr3N2 + Nd2Se3   6.61 ± 0.3 eV
K2Se + CaF2 -> 2 KF + CaSe   0.21 ± 0.18 eV
2 Li3N + 3 CaSe -> 3 Li2Se + Ca3N2   0.07 ± 0.5 eV
3 RbF + GaI3 -> 3 RbI + GaF3   -2.47 ± 0.07 eV
2 AlBr3 + La2O3 -> Al2O3 + 2 LaBr3   -6.93 ± 0.2 eV
3 Li2S + 2 YI3 -> 6 LiI + Y2S3   -2.11 ± 0.4 eV

---

K3N + LaBr3 -> 3 KBr + LaN   -7.61 ± 0.3 eV
AlN + GaF3 -> AlF3 + GaN   -2.04 ± 0.2 eV
2 CaSe + HfCl4 -> 2 CaCl2 + HfSe2   -1.55 ± 0.3 eV
4 LuF3 + 3 HfCl4 -> 4 LuCl3 + 3 HfF4   1.10 ± 0.2 eV
BeBr2 + CaCl2 -> BeCl2 + CaBr2   -0.18 ± 0.04 eV
Ag3N + ScF3 -> 3 AgF + ScN   3.21 ± 0.3 eV
3 ZnO + 2 YCl3 -> 3 ZnCl2 + Y2O3   -0.94 ± 0.2 eV
2 Li3N + 3 BeI2 -> 6 LiI + Be3N2   -13.14 ± 0.6 eV
3 Li2Se + 2 GaCl3 -> 6 LiCl + Ga2Se3   -5.31 ± 0.5 eV
3 Ag2O + 2 LuI3 -> 6 AgI + Lu2O3   -11.10 ± 0.3 eV